Lowest-energy products of mixtures of solids, 0 K (computed)

Sb2Te3 + SnTe: no products of lower energy found

LiBr + CeBr3: no products of lower energy found

CaTe + UTe3: no products of lower energy found

2 GeS + Tc -> 2 Ge + TcS2
Formation energies (eV): GeS -0.61; Tc 0.00; Ge 0.00; TcS2 -2.07.
ΔE = 2×(0.00) + 1×(-2.07) − 2×(-0.61) − 1×(0.00) = -0.85 ± 0.17 eV

Ce2Te3 + Er2Te3: no products of lower energy found

4 PtTe + 2 Zr -> PtTe2 + ZrPt3 + ZrTe2
Formation energies (eV): PtTe -0.615; Zr 0.000; PtTe2 -1.181; ZrPt3 -4.232; ZrTe2 -3.079.
ΔE = 1×(-1.181) + 1×(-4.232) + 1×(-3.079) − 4×(-0.615) − 2×(0.000) ≈ -6.03 ± 0.4 eV

NbF5 + GaF3: no products of lower energy found

EuTe + RuTe2: no products of lower energy found


SnBr4 + PBr3: no products of lower energy found

3 Na2O + 2 Dy = 6 Na + Dy2O3
Formation energies (kcal/mol): Na2O -99; Dy 0; Na 0; Dy2O3 -447.
ΔE = 6×(0) + 1×(-447) − 3×(-99) − 2×(0) = -150 ± 5 kcal/mol

3 TlF + Tb = 3 Tl + TbF3
Formation energies (kcal/mol): TlF -78; Tb 0; Tl 0; TbF3 -406.
ΔE = 3×(0) + 1×(-406) − 3×(-78) − 1×(0) = -172 ± 3 kcal/mol

LiBr + LaBr3: no products of lower energy found

TcF4 + Hg: no products of lower energy found

GaBr3 + FeBr2: no products of lower energy found


BaS + Ca -> Ba + CaS
Formation energies (eV): BaS -4.91; Ca 0.00; Ba 0.00; CaS -4.93.
ΔE = 1×(0.00) + 1×(-4.93) − 1×(-4.91) − 1×(0.00) = -0.02 ± 0.1 eV

BaSe + In2Se3 -> BaIn2Se4
Formation energies (eV): BaSe -4.789; In2Se3 -3.296; BaIn2Se4 -8.733.
ΔE = 1×(-8.733) − 1×(-4.789) − 1×(-3.296) ≈ -0.65 ± 0.2 eV

ReCl4 + 2 Ni -> Re + 2 NiCl2
Formation energies (eV): ReCl4 -3.54; Ni 0.00; Re 0.00; NiCl2 -3.24.
ΔE = 1×(0.00) + 2×(-3.24) − 1×(-3.54) − 2×(0.00) = -2.94 ± 0.14 eV